# LiCrPO5 polymorphs (calculated, from a machine-learned potential, ±5 kJ/mol)

a) P2_1/c, 96.1 Å³ per formula unit, relative energy 34.9 kJ/mol
   Li: 4 O at 1.85–2.01 Å
   Cr: 5 O at 1.69–1.96 Å
   P: 4 O at 1.50–1.55 Å
   O: 0 to 1 P at 1.50–1.55 Å, 0 to 2 Cr at 1.69–1.96 Å, 0 to 2 Li at 1.85–2.01 Å

b) P2_1, 93.8 Å³ per formula unit, relative energy 41.8 kJ/mol
   Li: 3 to 4 O at 1.93–2.43 Å
   Cr: 6 O at 1.70–2.11 Å
   P: 4 O at 1.52–1.55 Å
   O: 1 to 2 Cr at 1.70–2.11 Å, 0 to 2 Li at 1.93–2.43 Å, 0 to 1 P at 1.52–1.55 Å

c) Pnma, 79.8 Å³ per formula unit, relative energy 4.5 kJ/mol
   Li: 6 O at 2.01–2.14 Å
   Cr: 6 O at 1.69–2.10 Å
   P: 4 O at 1.51–1.54 Å
   O: 1 to 2 Cr at 1.69–2.10 Å, 0 to 2 Li at 2.01–2.14 Å, 0 to 1 P at 1.51–1.54 Å

d) P-1, 81.7 Å³ per formula unit, relative energy 0.0 kJ/mol
   Li: 5 O at 2.01–2.19 Å
   Cr: 6 O at 1.70–1.97 Å
   P: 4 O at 1.52–1.54 Å
   O: 0 to 1 P at 1.52–1.54 Å, 1 to 2 Cr at 1.70–1.97 Å, 1 Li at 2.01–2.19 Å

e) Pna2_1, 84.7 Å³ per formula unit, relative energy 36.8 kJ/mol
   Li: 5 O at 1.96–2.31 Å
   Cr: 5 O at 1.65–1.96 Å
   P: 4 O at 1.53 Å
   O: 0 to 1 P at 1.53 Å, 1 Cr at 1.65–1.96 Å, 1 Li at 1.96–2.31 Å

f) P2_12_12_1, 83.3 Å³ per formula unit, relative energy 36.7 kJ/mol
   Li: 4 O at 1.79–1.98 Å
   Cr: 6 O at 1.70–2.03 Å
   P: 4 O at 1.47–1.59 Å
   O: 0 to 1 P at 1.47–1.59 Å, 0 to 1 Li at 1.79–1.98 Å, 0 to 2 Cr at 1.70–2.03 Å

* * *

# MgCr2P2O10 polymorphs (±10 kJ/mol)

1) P1, 191.9 Å³ per formula unit, energy above the lowest 199.8 kJ/mol; a = 5.321 Å, b = 5.975 Å, c = 6.042 Å, α = 90.5 °, β = 92.1 °, γ = 91.8 °
   Mg: 6 O at 2.03–2.26 Å
   Cr: 5 O at 1.65–1.99 Å
   P: 4 O at 1.52–1.54 Å
   O: 0 to 1 P at 1.52–1.54 Å, 1 Cr at 1.65–1.99 Å, 0 to 1 Mg at 2.03–2.26 Å
2) Cc, 153.3 Å³ per formula unit, energy above the lowest 46.1 kJ/mol; a = 7.009 Å, b = 11.059 Å, c = 8.634 Å, β = 113.6 °
   Mg: 6 O at 2.19–2.34 Å
   Cr: 6 O at 1.68–2.08 Å
   P: 4 O at 1.52–1.55 Å
   O: 0 to 1 P at 1.52–1.55 Å, 1 to 2 Cr at 1.68–2.08 Å, 0 to 1 Mg at 2.19–2.34 Å
3) P1, 164.0 Å³ per formula unit, energy above the lowest 0.0 kJ/mol; a = 5.160 Å, b = 5.252 Å, c = 6.843 Å, α = 107.2 °, β = 107.2 °, γ = 97.9 °
   Mg: 6 O at 1.95–2.31 Å
   Cr: 6 O at 1.65–2.04 Å
   P: 4 O at 1.51–1.56 Å
   O: 0 to 1 P at 1.51–1.56 Å, 1 to 2 Cr at 1.65–2.04 Å, 0 to 1 Mg at 1.95–2.31 Å
4) P1, 162.3 Å³ per formula unit, energy above the lowest 47.0 kJ/mol; a = 5.016 Å, b = 5.282 Å, c = 7.019 Å, α = 109.6 °, β = 109.1 °, γ = 93.9 °
   Mg: 6 O at 2.00–2.10 Å
   Cr: 6 O at 1.70–2.08 Å
   P: 4 O at 1.50–1.56 Å
   O: 0 to 1 P at 1.50–1.56 Å, 1 to 2 Cr at 1.70–2.08 Å, 0 to 1 Mg at 2.00–2.10 Å
5) P-1, 171.2 Å³ per formula unit, energy above the lowest 131.6 kJ/mol; a = 5.162 Å, b = 5.446 Å, c = 6.233 Å, α = 95.4 °, β = 94.3 °, γ = 99.8 °
   Mg: 6 O at 2.01–2.27 Å
   Cr: 5 O at 1.64–2.09 Å
   P: 4 O at 1.51–1.56 Å
   O: 0 to 1 P at 1.51–1.56 Å, 1 Cr at 1.64–2.09 Å, 0 to 1 Mg at 2.01–2.27 Å

* * *

# Relaxed crystal structures (±0.03 eV/atom)

### LiCrP2O7
Space group P2_1/c (No. 14), 44 atoms in the conventional cell
Cell: a = 5.011 Å, b = 8.020 Å, c = 13.373 Å, β = 106.48 °
Li ×4 at 0.0796 0.7405 0.2741; neighbours 4 O at 1.92–2.09 Å
Cr ×4 at 0.6556 0.6488 0.8743; neighbours 6 O at 1.93–2.05 Å
P ×4 at 0.2716 0.7058 0.0226; neighbours 4 O at 1.51–1.61 Å
P ×4 at 0.5320 0.4584 0.3139; neighbours 4 O at 1.50–1.57 Å
O ×4 at 0.7941 0.0810 0.4029; neighbours 1 P at 1.51 Å, 1 Cr at 1.97 Å
O ×4 at 0.2692 0.1426 0.7662; neighbours 1 P at 1.52 Å, 1 Li at 1.92 Å, 1 Cr at 2.02 Å
O ×4 at 0.5459 0.6721 0.0012; neighbours 1 P at 1.51 Å, 1 Cr at 1.93 Å
O ×4 at 0.4653 0.8647 0.8350; neighbours 1 P at 1.50 Å, 1 Cr at 1.97 Å, 1 Li at 2.05 Å
O ×4 at 0.3060 0.9414 0.2671; neighbours 1 P at 1.53 Å, 1 Li at 1.99 Å, 1 Cr at 2.05 Å
O ×4 at 0.9663 0.2358 0.5757; neighbours 1 P at 1.52 Å, 1 Cr at 1.95 Å, 1 Li at 2.09 Å
O ×4 at 0.2940 0.6153 0.5787; neighbours 2 P at 1.57–1.61 Å
Volume 128.8 Å³ per formula unit, formation energy -2.506 eV/atom

### Li2Cr3P4O14
Space group P-1 (No. 2), 23 atoms in the conventional cell
Cell: a = 5.911 Å, b = 6.600 Å, c = 7.299 Å, α = 74.42 °, β = 77.69 °, γ = 70.47 °
Li ×2 at 0.6276 0.0340 0.7009; neighbours 5 O at 1.98–2.36 Å
Cr ×2 at 0.7767 0.5160 0.6659; neighbours 5 O at 2.03–2.37 Å
Cr ×1 at 0.0000 0.0000 0.0000; neighbours 4 O at 2.05–2.08 Å
P ×2 at 0.1762 0.7428 0.6654; neighbours 4 O at 1.50–1.61 Å
P ×2 at 0.3583 0.3155 0.9318; neighbours 4 O at 1.51–1.59 Å
O ×2 at 0.3448 0.2817 0.1462; neighbours 1 P at 1.51 Å, 1 Cr at 2.03 Å, 1 Li at 2.05 Å
O ×2 at 0.5856 0.2344 0.4455; neighbours 1 P at 1.50 Å, 1 Li at 1.98 Å, 1 Cr at 2.37 Å
O ×2 at 0.9422 0.3545 0.4456; neighbours 1 P at 1.54 Å, 2 Cr at 2.04–2.06 Å
O ×2 at 0.2447 0.1718 0.8741; neighbours 1 P at 1.51 Å, 1 Cr at 2.05 Å, 1 Li at 2.36 Å
O ×2 at 0.0034 0.9435 0.7326; neighbours 1 P at 1.51 Å, 1 Cr at 2.08 Å, 1 Li at 2.15 Å
O ×2 at 0.3848 0.7155 0.1734; neighbours 1 P at 1.52 Å, 1 Cr at 2.04 Å, 1 Li at 2.07 Å
O ×2 at 0.7861 0.4318 0.1336; neighbours 2 P at 1.59–1.61 Å
Volume 256.1 Å³ per formula unit, formation energy -2.435 eV/atom

### Li9Cr3P8O29
Space group P-3c1 (No. 165), 98 atoms in the conventional cell
Cell: a = 9.627 Å, c = 13.511 Å
Li ×12 at 0.7637 0.0993 0.0633; neighbours 4 O at 1.93–2.03 Å
Li ×2 at 0.0000 0.0000 0.5000; neighbours 6 O at 2.35 Å
Li ×4 at 0.3333 0.6667 0.6197; neighbours 4 O at 1.81–2.11 Å
Cr ×6 at 0.4323 0.4323 0.2500; neighbours 6 O at 1.97 Å
P ×12 at 0.9109 0.2271 0.3446; neighbours 4 O at 1.50–1.59 Å
P ×4 at 0.6667 0.3333 0.6254; neighbours 4 O at 1.50–1.54 Å
O ×4 at 0.6667 0.3333 0.0144; neighbours 1 P at 1.50 Å, 1 Li at 1.81 Å
O ×6 at 0.2118 0.2118 0.7500; neighbours 2 P at 1.59 Å
O ×12 at 0.0774 0.7466 0.1553; neighbours 1 P at 1.52 Å, 1 Li at 1.93 Å, 1 Cr at 1.97 Å
O ×12 at 0.4902 0.6799 0.8355; neighbours 1 P at 1.54 Å, 1 Cr at 1.97 Å, 1 Li at 1.99 Å
O ×12 at 0.2282 0.0041 0.0658; neighbours 1 P at 1.50 Å, 3 Li at 1.94–2.35 Å
O ×12 at 0.8939 0.5188 0.8338; neighbours 1 P at 1.52 Å, 1 Cr at 1.97 Å, 1 Li at 2.11 Å
Volume 542.2 Å³ per formula unit, formation energy -2.606 eV/atom
Same arrangement of atoms: Li9Fe3P8O29, Li9Co3P8O29, Li9Al3P8O29, Li9W3P8O29

### LiCrPO4
Space group P1 (No. 1), 14 atoms in the conventional cell
Cell: a = 5.119 Å, b = 5.120 Å, c = 6.761 Å, α = 94.45 °, β = 94.26 °, γ = 118.17 °
Li ×1 at 0.7490 0.4233 0.7998; neighbours 4 O at 2.02–2.34 Å
Li ×1 at 0.3410 0.7384 0.2423; neighbours 4 O at 1.93–2.23 Å
Cr ×1 at 0.9350 0.9504 0.5417; neighbours 5 O at 2.00–2.36 Å
Cr ×1 at 0.9812 0.9783 0.0286; neighbours 5 O at 1.98–2.38 Å
P ×1 at 0.7164 0.3166 0.2506; neighbours 4 O at 1.51–1.57 Å
P ×1 at 0.3004 0.6758 0.7232; neighbours 4 O at 1.51–1.57 Å
O ×1 at 0.1234 0.8445 0.7837; neighbours 1 P at 1.57 Å, 2 Cr at 2.05–2.07 Å, 1 Li at 2.12 Å
O ×1 at 0.7671 0.5145 0.4427; neighbours 1 P at 1.51 Å, 1 Cr at 2.01 Å
O ×1 at 0.9003 0.4977 0.0936; neighbours 1 P at 1.53 Å, 2 Li at 2.02–2.11 Å, 1 Cr at 2.38 Å
O ×1 at 0.3834 0.1340 0.1788; neighbours 1 P at 1.52 Å, 1 Cr at 1.98 Å, 1 Li at 2.02 Å
O ×1 at 0.0741 0.3423 0.7111; neighbours 1 P at 1.54 Å, 1 Cr at 2.00 Å, 1 Li at 2.02 Å
O ×1 at 0.5566 0.7450 0.8863; neighbours 1 P at 1.53 Å, 1 Cr at 2.03 Å, 1 Li at 2.34 Å
O ×1 at 0.4172 0.7794 0.5295; neighbours 1 P at 1.51 Å, 1 Li at 1.93 Å, 1 Cr at 2.36 Å
O ×1 at 0.8235 0.0788 0.2805; neighbours 1 P at 1.57 Å, 2 Cr at 2.06 Å, 1 Li at 2.23 Å
Volume 77.2 Å³ per formula unit, formation energy -2.395 eV/atom

* * *

# LiCrP2O8 polymorphs (±8 kJ/mol)

a) P2_12_12_1, 134.8 Å³ per formula unit, energy above the lowest 0.0 kJ/mol
   Li: 3 O at 1.86–2.01 Å
   Cr: 6 O at 1.56–2.02 Å
   P: 4 O at 1.48–1.60 Å
   O: 0 to 2 P at 1.48–1.60 Å, 0 to 1 Cr at 1.56–2.02 Å, 0 to 2 Li at 1.86–2.01 Å
b) P2_1/c, 141.3 Å³ per formula unit, energy above the lowest 2.8 kJ/mol
   Li: 4 O at 1.81–2.26 Å
   Cr: 6 O at 1.55–2.18 Å
   P: 4 O at 1.47–1.64 Å
   O: 0 to 2 P at 1.47–1.64 Å, 0 to 1 Li at 1.81–2.26 Å, 0 to 1 Cr at 1.55–2.18 Å